## Crystal structures (calculated, ±0.03 eV per atom)

### Ca4MgAs4O27
Space group P1 (No. 1), 72 atoms in the conventional cell
Cell: a = 6.545 Å, b = 12.320 Å, c = 13.637 Å, α = 90.84 °, β = 103.30 °, γ = 95.47 °
Ca: neighbours 6 to 8 O at 2.22–3.13 Å
Mg: neighbours 5 to 6 O at 1.93–2.58 Å
As: neighbours 4 O at 1.64–1.91 Å
O: neighbours 0 to 1 As at 1.64–1.91 Å, 0 to 3 Ca at 2.22–3.13 Å, 0 to 2 O at 1.18–1.39 Å, 0 to 1 Mg at 1.93–2.58 Å
Volume 532.3 Å³ per formula unit, formation energy -47.89 eV per formula unit

### Ca4Mg4V3AsO20
Space group P1 (No. 1), 32 atoms in the conventional cell
Cell: a = 5.941 Å, b = 7.244 Å, c = 9.031 Å, α = 89.49 °, β = 89.86 °, γ = 89.88 °
Ca ×1; neighbours 8 O at 2.30–2.60 Å
Ca ×1; neighbours 8 O at 2.30–2.63 Å
Ca ×1; neighbours 8 O at 2.30–2.74 Å
Ca ×1; neighbours 8 O at 2.29–2.65 Å
Mg ×1; neighbours 6 O at 1.97–2.11 Å
Mg ×1; neighbours 6 O at 1.97–2.11 Å
Mg ×1; neighbours 6 O at 1.96–2.12 Å
Mg ×1; neighbours 6 O at 1.97–2.11 Å
V ×1; neighbours 4 O at 1.68–1.74 Å
V ×1; neighbours 4 O at 1.68–1.75 Å
V ×1; neighbours 4 O at 1.68–1.75 Å
As ×1; neighbours 4 O at 1.68–1.70 Å
O ×1; neighbours 1 As at 1.69 Å, 1 Mg at 2.07 Å, 2 Ca at 2.45–2.74 Å
O ×1; neighbours 1 V at 1.72 Å, 1 Mg at 2.09 Å, 2 Ca at 2.45–2.65 Å
O ×1; neighbours 1 V at 1.72 Å, 1 Mg at 2.09 Å, 2 Ca at 2.47–2.59 Å
O ×1; neighbours 1 V at 1.72 Å, 1 Mg at 2.10 Å, 2 Ca at 2.47–2.63 Å
O ×1; neighbours 1 As at 1.68 Å, 2 Ca at 2.44–2.49 Å
O ×1; neighbours 1 V at 1.68 Å, 2 Ca at 2.46–2.55 Å
O ×1; neighbours 1 V at 1.68 Å, 2 Ca at 2.44–2.60 Å
O ×1; neighbours 1 V at 1.68 Å, 2 Ca at 2.47–2.58 Å
O ×1; neighbours 2 Mg at 1.97 Å, 1 Ca at 2.30 Å
O ×1; neighbours 2 Mg at 1.97 Å, 1 Ca at 2.29 Å
O ×1; neighbours 2 Mg at 1.96 Å, 1 Ca at 2.30 Å
O ×1; neighbours 2 Mg at 1.97 Å, 1 Ca at 2.30 Å
O ×1; neighbours 1 As at 1.70 Å, 2 Mg at 2.06–2.11 Å, 1 Ca at 2.51 Å
O ×1; neighbours 1 V at 1.74 Å, 2 Mg at 2.07–2.10 Å, 1 Ca at 2.45 Å
O ×1; neighbours 1 V at 1.75 Å, 2 Mg at 2.07–2.10 Å, 1 Ca at 2.47 Å
O ×1; neighbours 1 V at 1.75 Å, 2 Mg at 2.07–2.11 Å, 1 Ca at 2.44 Å
O ×1; neighbours 1 As at 1.69 Å, 1 Mg at 2.11 Å, 2 Ca at 2.56–2.64 Å
O ×1; neighbours 1 V at 1.73 Å, 1 Mg at 2.11 Å, 2 Ca at 2.54 Å
O ×1; neighbours 1 V at 1.74 Å, 1 Mg at 2.12 Å, 2 Ca at 2.51–2.53 Å
O ×1; neighbours 1 V at 1.73 Å, 1 Mg at 2.11 Å, 2 Ca at 2.56–2.58 Å
Volume 388.7 Å³ per formula unit, formation energy -81.93 eV per formula unit

---

## Crystal structure (±0.05 eV per atom)

### Ca14MnAs11
Space group Iba2 (No. 45), 208 atoms in the conventional cell
Cell: a = 15.645 Å, b = 20.972 Å, c = 15.640 Å
Ca ×8; neighbours 6 As at 2.92–3.25 Å, 8 Ca at 3.45–3.71 Å
Ca ×8; neighbours 6 As at 3.01–3.09 Å, 9 Ca at 3.42–4.24 Å
Ca ×8; neighbours 6 As at 2.96–3.05 Å, 9 Ca at 3.38–4.20 Å
Ca ×8; neighbours 6 As at 2.96–3.52 Å, 9 Ca at 3.39–4.23 Å, 1 Mn at 3.80 Å
Ca ×8; neighbours 6 As at 2.94–3.59 Å, 1 Mn at 3.43 Å, 9 Ca at 3.53–4.17 Å
Ca ×8; neighbours 6 As at 3.01–3.09 Å, 9 Ca at 3.39–4.19 Å
Ca ×8; neighbours 6 As at 2.95–3.56 Å, 1 Mn at 3.43 Å, 9 Ca at 3.54–4.21 Å
Ca ×8; neighbours 6 As at 2.97–3.63 Å, 9 Ca at 3.36–4.24 Å, 1 Mn at 3.76 Å
Ca ×4; neighbours 6 As at 2.92–3.22 Å, 8 Ca at 3.49–3.73 Å
Ca ×8; neighbours 6 As at 2.95–3.53 Å, 1 Mn at 3.39 Å, 9 Ca at 3.56–4.17 Å
Ca ×4; neighbours 6 As at 2.93–3.16 Å, 8 Ca at 3.45–3.63 Å
Ca ×8; neighbours 6 As at 2.96–3.67 Å, 9 Ca at 3.38–4.19 Å, 1 Mn at 3.71 Å
Ca ×8; neighbours 6 As at 2.95–3.54 Å, 9 Ca at 3.42–4.20 Å, 1 Mn at 3.75 Å
Ca ×8; neighbours 6 As at 2.97–3.50 Å, 1 Mn at 3.39 Å, 9 Ca at 3.56–4.21 Å
Ca ×8; neighbours 6 As at 2.96–3.05 Å, 9 Ca at 3.36–4.13 Å
Mn ×8; neighbours 4 As at 2.57 Å, 8 Ca at 3.39–3.80 Å
As ×8; neighbours 1 Mn at 2.58 Å, 7 Ca at 2.94–3.50 Å
As ×8; neighbours 8 Ca at 2.93–3.63 Å
As ×8; neighbours 8 Ca at 2.97–3.16 Å
As ×8; neighbours 1 As at 2.67 Å, 8 Ca at 2.96–3.33 Å
As ×8; neighbours 8 Ca at 2.93–3.52 Å
As ×8; neighbours 1 Mn at 2.58 Å, 7 Ca at 2.95–3.53 Å
As ×8; neighbours 1 Mn at 2.57 Å, 7 Ca at 2.95–3.56 Å
As ×8; neighbours 1 As at 2.67 Å, 8 Ca at 3.04–3.25 Å
As ×8; neighbours 8 Ca at 2.92–3.67 Å
As ×8; neighbours 1 Mn at 2.57 Å, 7 Ca at 2.95–3.59 Å
As ×8; neighbours 8 Ca at 2.92–3.54 Å
Volume 641.5 Å³ per formula unit, formation energy -33.11 eV per formula unit